Crystal structures of EuGa2S4 (calculated, machine-learned potential, ±5 kJ/mol)

1) Fddd, 159.2 Å³ per formula unit, relative energy 0.0 kJ/mol
   Eu: 8 S at 3.06–3.10 Å
   Ga: 4 S at 2.24–2.30 Å
   S: 2 Ga at 2.24–2.30 Å, 2 Eu at 3.06–3.10 Å

2) Cccm, 159.8 Å³ per formula unit, relative energy 10.3 kJ/mol
   Eu: 8 S at 3.06–3.10 Å
   Ga: 4 S at 2.26–2.32 Å
   S: 2 Ga at 2.26–2.32 Å, 2 Eu at 3.06–3.10 Å

Relaxed crystal structures (±5 kJ/mol per atom)

EuGaSi
Space group P-6m2 (No. 187), 3 atoms in the conventional cell
Cell: a = 4.151 Å, c = 4.502 Å
Eu ×1 at 0.0000 0.0000 0.0000; neighbours 6 Si at 3.29 Å, 6 Ga at 3.29 Å, 8 Eu at 4.15–4.50 Å
Ga ×1 at 0.3333 0.6667 0.5000; neighbours 3 Si at 2.40 Å, 6 Eu at 3.29 Å
Si ×1 at 0.6667 0.3333 0.5000; neighbours 3 Ga at 2.40 Å, 6 Eu at 3.29 Å
Volume 67.2 Å³ per formula unit, formation energy -167 kJ/mol

EuGa2Te4
Space group Cccm (No. 66), 28 atoms in the conventional cell
Cell: a = 6.716 Å, b = 11.456 Å, c = 11.511 Å
Eu ×4 at 0.5000 0.0000 0.7500; neighbours 8 Te at 3.39–3.43 Å
Ga ×8 at 0.5015 0.7403 0.5000; neighbours 4 Te at 2.61–2.66 Å
Te ×8 at 0.2642 0.9260 0.5000; neighbours 2 Ga at 2.61–2.66 Å, 2 Eu at 3.39 Å
Te ×8 at 0.7500 0.2500 0.8235; neighbours 2 Ga at 2.63 Å, 2 Eu at 3.43 Å
Volume 221.4 Å³ per formula unit, formation energy -601 kJ/mol

Relaxed crystal structure (±0.05 eV/atom)

### EuGaSn
Space group P6_3/mmc (No. 194), 12 atoms in the conventional cell
Cell: a = 4.507 Å, c = 17.987 Å
Eu ×2 at 0.0000 0.0000 0.0000
Eu ×2 at 0.0000 0.0000 0.7500
Ga ×4 at 0.3333 0.6667 0.8374
Sn ×4 at 0.6667 0.3333 0.8837
Volume 79.1 Å³ per formula unit, formation energy −0.695 eV/atom

Crystal structures of EuGaO3 (±3 kJ/mol)

1) P6_3/mmc, 63.8 Å³ per formula unit, relative energy 29.9 kJ/mol
   Eu: 8 O at 2.30–2.85 Å
   Ga: 5 O at 1.85–2.07 Å
   O: 1 Ga at 1.85 Å, 3 Eu at 2.30 Å
   O: 3 Ga at 2.07 Å, 2 Eu at 2.85 Å
2) Pnma, 55.7 Å³ per formula unit, relative energy 0.0 kJ/mol
   Eu: 10 O at 2.29–3.27 Å
   Ga: 6 O at 1.96–2.00 Å
   O: 2 Ga at 1.98–2.00 Å, 3 Eu at 2.32–2.65 Å
   O: 2 Ga at 1.96 Å, 4 Eu at 2.29–3.27 Å

Isostructural EuMGa, M = Cu, Ag and Au, C2/m (No. 12) (±0.05 eV per atom)

compound,a (Å),b (Å),c (Å),β (°),volume per formula unit (Å³),M–Ga distance (Å),formation energy (eV per formula unit)
EuCuGa,10.236,4.510,7.438,133.1,62.7,2.57,-1.03
EuAgGa,10.633,4.740,7.644,133.6,69.7,2.70,-1.22
EuAuGa,10.590,4.600,7.505,132.6,67.2,2.62,-2.00

Isostructural EuRGe3, R = Ni, Pd and Pt, I4mm (No. 107) (±1.2 kcal/mol per atom)

| compound | a (Å) | c (Å) | formation energy from the elements (kcal/mol) |
| --- | --- | --- | --- |
| EuNiGe3 | 4.305 | 9.870 | -63 |
| EuPdGe3 | 4.412 | 10.148 | -72 |
| EuPtGe3 | 4.435 | 10.044 | -78 |

Crystal structures of EuNi9Ge4 (±2 kcal/mol)

a) I4/mcm, 190.6 Å³ per formula unit, energy above the lowest 70.2 kcal/mol; a = 8.295 Å, c = 11.079 Å
   Eu (0.500, 0.500, 0.250): 8 Ge at 3.34 Å, 16 Ni at 3.37–3.43 Å
   Ni (0.685, 0.185, 0.117): 6 Ni at 2.41–2.63 Å, 4 Ge at 2.49–2.55 Å, 2 Eu at 3.37 Å
   Ni (0.000, 0.500, 0.500): 4 Ge at 2.37 Å, 8 Ni at 2.39–2.53 Å
   Ni (0.113, 0.613, 0.179): 8 Ni at 2.39–2.66 Å, 2 Ge at 2.47 Å, 2 Eu at 3.43 Å
   Ge (0.053, 0.219, 0.500): 7 Ni at 2.37–2.55 Å, 3 Ge at 2.64–2.68 Å, 2 Eu at 3.34 Å
b) I4/mcm, 183.8 Å³ per formula unit, energy above the lowest 0.0 kcal/mol; a = 7.913 Å, c = 11.739 Å
   Eu (0.500, 0.500, 0.250): 16 Ni at 3.24–3.39 Å, 8 Ge at 3.29 Å
   Ni (0.704, 0.569, 0.500): 6 Ni at 2.41–2.56 Å, 4 Ge at 2.51–2.58 Å, 2 Eu at 3.39 Å
   Ni (0.624, 0.124, 0.319): 4 Ge at 2.37–2.48 Å, 6 Ni at 2.53–2.77 Å, 2 Eu at 3.24 Å
   Ni (0.500, 0.000, 0.000): 8 Ni at 2.41–2.53 Å, 4 Ge at 2.42 Å
   Ge (0.174, 0.674, 0.378): 9 Ni at 2.37–2.58 Å, 1 Ge at 2.87 Å, 2 Eu at 3.29 Å

Crystal structures of Eu2Zn3Ge (±4 kJ/mol)

A) Pmc2_1, 132.7 Å³ per formula unit, energy above the lowest 0.0 kJ/mol
   Eu: 4 Ge at 3.13–3.33 Å, 8 Zn at 3.14–3.44 Å, 6 Eu at 3.83–4.52 Å
   Eu: 10 Zn at 3.14–3.36 Å, 2 Ge at 3.26–3.36 Å, 6 Eu at 3.81–4.52 Å
   Zn: 2 Ge at 2.64 Å, 2 Zn at 2.66–2.99 Å, 6 Eu at 3.16–3.36 Å
   Zn: 4 Zn at 2.64–2.99 Å, 6 Eu at 3.14–3.44 Å
   Zn: 2 Zn at 2.64 Å, 2 Ge at 2.72–2.83 Å, 6 Eu at 3.14–3.42 Å
   Ge: 4 Zn at 2.64–2.83 Å, 6 Eu at 3.13–3.36 Å

B) Fmmm, 137.7 Å³ per formula unit, energy above the lowest 6.4 kJ/mol
   Eu: 10 Zn at 3.23–3.27 Å, 2 Ge at 3.27 Å, 8 Eu at 3.77–4.51 Å
   Eu: 8 Zn at 3.25 Å, 4 Ge at 3.27 Å, 8 Eu at 3.92–4.51 Å
   Zn: 1 Ge at 2.55 Å, 2 Zn at 2.60–2.65 Å, 6 Eu at 3.24–3.27 Å
   Zn: 1 Ge at 2.60 Å, 2 Zn at 2.65 Å, 6 Eu at 3.23 Å
   Ge: 3 Zn at 2.55–2.60 Å, 6 Eu at 3.27 Å

Relaxed crystal structure (±0.05 eV/atom)

### EuZnGe
Space group P6_3/mmc (No. 194), 6 atoms in the conventional cell
Cell: a = 4.325 Å, c = 8.563 Å
Eu ×2; neighbours 6 Zn at 3.29 Å, 6 Ge at 3.29 Å, 8 Eu at 4.28–4.33 Å
Zn ×2; neighbours 3 Ge at 2.50 Å, 6 Eu at 3.29 Å
Ge ×2; neighbours 3 Zn at 2.50 Å, 6 Eu at 3.29 Å
Volume 69.4 Å³ per formula unit, formation energy -0.621 eV/atom
Same arrangement of atoms: LiBaSb, BeHfSi, BaCuBi, EuAuAs

Relaxed crystal structure (±1.2 kcal/mol per atom)

### Eu2Zn3Ge
Space group Fmmm (No. 69), 48 atoms in the conventional cell
Cell: a = 7.831 Å, b = 9.022 Å, c = 15.590 Å
Eu ×8 at 0.2409 0.0000 0.0000; neighbours 10 Zn at 3.23–3.27 Å, 2 Ge at 3.27 Å, 8 Eu at 3.77–4.51 Å
Eu ×8 at 0.7500 0.2500 0.2500; neighbours 8 Zn at 3.25 Å, 4 Ge at 3.27 Å, 8 Eu at 3.92–4.51 Å
Zn ×16 at 0.5000 0.7546 0.0833; neighbours 1 Ge at 2.55 Å, 2 Zn at 2.60–2.65 Å, 6 Eu at 3.24–3.27 Å
Zn ×8 at 0.0000 0.0000 0.1684; neighbours 1 Ge at 2.60 Å, 2 Zn at 2.65 Å, 6 Eu at 3.23 Å
Ge ×8 at 0.5000 0.0000 0.1648; neighbours 3 Zn at 2.55–2.60 Å, 6 Eu at 3.27 Å
Volume 137.7 Å³ per formula unit, formation energy -58 kcal/mol